QEu3, Q = K, Rb and Cs, space group Fm-3m (No. 225) (calculated, ±0.05 eV/atom)

compound,a (Å),volume per formula unit (Å³),Q–Eu distance (Å),formation energy (eV/atom)
KEu3,9.446,210.7,4.09,0.148
RbEu3,9.601,221.3,4.16,0.180
CsEu3,9.690,227.5,4.20,0.202